## Crystal structure (calculated, from a machine-learned potential, ±0.03 eV per atom)

### LiNiVO4
Space group Pnma (No. 62), 28 atoms in the conventional cell
Cell: a = 10.196 Å, b = 5.906 Å, c = 4.832 Å
Li ×4 at 0.0000 0.0000 0.5000
V ×4 at 0.9059 0.2500 0.9279
Ni ×4 at 0.2325 0.2500 0.0062
O ×4 at 0.5608 0.2500 0.7050
O ×4 at 0.9054 0.2500 0.2804
O ×8 at 0.8311 0.0202 0.7706
Volume 72.7 Å³ per formula unit, formation energy -14.78 eV per formula unit